Relaxed crystal structures (calculated, from a machine-learned potential, ±0.03 eV/atom)

AlPS4
Space group P222 (No. 16), 12 atoms in the conventional cell
Cell: a = 5.635 Å, b = 5.636 Å, c = 9.556 Å
Al ×1 at 0.5000 0.0000 0.5000; neighbours 4 S at 2.24 Å
Al ×1 at 0.0000 0.0000 0.0000; neighbours 4 S at 2.24 Å
P ×1 at 0.5000 0.5000 0.5000; neighbours 4 S at 2.05 Å
P ×1 at 0.5000 0.0000 0.0000; neighbours 4 S at 2.05 Å
S ×4 at 0.7091 0.2764 0.6157; neighbours 1 P at 2.05 Å, 1 Al at 2.24 Å
S ×4 at 0.2753 0.7939 0.1176; neighbours 1 P at 2.05 Å, 1 Al at 2.24 Å
Volume 151.7 Å³ per formula unit, formation energy -0.705 eV/atom

---

NaO2
Space group P-1 (No. 2), 12 atoms in the conventional cell
Cell: a = 5.436 Å, b = 5.441 Å, c = 5.450 Å, α = 90.06 °, β = 95.13 °, γ = 90.16 °
Na ×1 at 0.5000 0.5000 0.0000; neighbours 6 O at 2.37–2.48 Å
Na ×1 at 0.0000 0.5000 0.5000; neighbours 6 O at 2.35–2.43 Å
Na ×1 at 0.5000 0.0000 0.5000; neighbours 6 O at 2.35–2.43 Å
Na ×1 at 0.0000 0.0000 0.0000; neighbours 6 O at 2.37–2.48 Å
O ×2 at 0.0585 0.0781 0.4306; neighbours 1 O at 1.34 Å, 3 Na at 2.35–2.43 Å
O ×2 at 0.5815 0.9428 0.0797; neighbours 1 O at 1.34 Å, 3 Na at 2.37–2.48 Å
O ×2 at 0.9182 0.4425 0.9203; neighbours 1 O at 1.34 Å, 3 Na at 2.37–2.48 Å
O ×2 at 0.4420 0.5779 0.5697; neighbours 1 O at 1.34 Å, 3 Na at 2.35–2.43 Å
Volume 40.1 Å³ per formula unit, formation energy -0.876 eV/atom

---

Zn2CoNb2O8
Space group C2/c (No. 15), 52 atoms in the conventional cell
Cell: a = 18.899 Å, b = 5.870 Å, c = 5.188 Å, β = 90.13 °
Nb ×8 at 0.1144 0.8379 0.2581; neighbours 6 O at 1.82–2.24 Å
Zn ×8 at 0.2794 0.8449 0.2391; neighbours 4 O at 1.95–2.10 Å
Co ×4 at 0.5000 0.8522 0.2500; neighbours 6 O at 2.09–2.11 Å
O ×8 at 0.0686 0.8842 0.9222; neighbours 2 Nb at 1.96–2.03 Å, 1 Co at 2.10 Å
O ×8 at 0.0584 0.6244 0.4089; neighbours 1 Nb at 1.82 Å, 2 Co at 2.09–2.11 Å
O ×8 at 0.1799 0.9001 0.5547; neighbours 1 Zn at 1.95 Å, 2 Nb at 2.01–2.24 Å
O ×8 at 0.1924 0.3558 0.6302; neighbours 3 Zn at 1.96–2.10 Å, 1 Nb at 1.98 Å
Volume 143.9 Å³ per formula unit, formation energy -2.314 eV/atom


Relaxed crystal structure (±1.2 kcal/mol per atom)

FeC2N3
Space group C2/c (No. 15), 48 atoms in the conventional cell
Cell: a = 10.322 Å, b = 8.666 Å, c = 5.837 Å, β = 105.30 °
Fe ×4 at 0.0000 0.9684 0.2500
Fe ×4 at 0.0000 0.2809 0.2500
C ×8 at 0.1971 0.7597 0.0696
C ×8 at 0.1470 0.6413 0.3897
N ×8 at 0.0998 0.8668 0.0179
N ×8 at 0.2198 0.6550 0.2459
N ×8 at 0.0910 0.6164 0.5367
Volume 63.0 Å³ per formula unit, formation energy 64 kcal/mol